## Pr2CuIn3 polymorphs (computed, ±7 meV/atom)

1) P3m1, 148.1 Å³ per formula unit, energy above the lowest 0 meV/atom; a = 4.733 Å, c = 7.634 Å
   Pr (0.000, 0.000, 0.728): 3 Cu at 3.09 Å, 9 In at 3.19–3.65 Å, 8 Pr at 3.55–4.73 Å
   Pr (0.000, 0.000, 0.263): 9 In at 3.20–3.67 Å, 3 Cu at 3.46 Å, 8 Pr at 3.55–4.73 Å
   In (0.333, 0.667, 0.482): 3 Cu at 2.77 Å, 6 Pr at 3.20–3.32 Å, 1 In at 3.33 Å
   In (0.333, 0.667, 0.045): 4 In at 2.84–3.33 Å, 6 Pr at 3.20–3.65 Å
   In (0.667, 0.333, 0.943): 3 In at 2.84 Å, 1 Cu at 3.08 Å, 6 Pr at 3.19–3.67 Å
   Cu (0.667, 0.333, 0.540): 4 In at 2.77–3.08 Å, 6 Pr at 3.09–3.46 Å

2) Pmm2, 147.1 Å³ per formula unit, energy above the lowest 7 meV/atom; a = 3.738 Å, b = 4.756 Å, c = 8.271 Å
   Pr (0.500, 0.500, 0.010): 2 Cu at 3.23 Å, 10 In at 3.34–3.52 Å, 8 Pr at 3.74–4.89 Å
   Pr (0.500, 0.000, 0.494): 8 In at 3.20–3.39 Å, 4 Cu at 3.32 Å, 8 Pr at 3.74–4.89 Å
   In (0.000, 0.000, 0.836): 3 In at 2.83–2.85 Å, 6 Pr at 3.35–3.39 Å
   In (0.000, 0.000, 0.181): 2 Cu at 2.68 Å, 1 In at 2.85 Å, 6 Pr at 3.20–3.34 Å
   In (0.000, 0.500, 0.650): 1 Cu at 2.66 Å, 2 In at 2.83 Å, 6 Pr at 3.29–3.52 Å
   Cu (0.000, 0.500, 0.329): 3 In at 2.66–2.68 Å, 6 Pr at 3.23–3.32 Å

---

## BaPrInWO6 polymorphs (±6 kJ/mol)

a) F-43m, 153.5 Å³ per formula unit, energy above the lowest 4.5 kJ/mol
   Ba: 12 O at 3.01 Å
   Pr: 6 O at 2.33 Å
   W: 6 O at 1.92 Å
   O: 1 W at 1.92 Å, 1 Pr at 2.33 Å, 2 Ba at 3.01 Å
b) Pnnn, 153.0 Å³ per formula unit, energy above the lowest 0.0 kJ/mol
   Ba: 12 O at 2.88–3.17 Å
   Pr: 6 O at 2.33 Å
   In: 4 O at 2.85–2.88 Å
   W: 6 O at 1.92 Å
   O: 1 W at 1.92 Å, 1 Pr at 2.33 Å, 0 to 1 In at 2.85–2.88 Å, 2 Ba at 2.88–3.17 Å

---

## Crystal structures (±0.05 eV/atom)

Pr2Ni2In
Space group P4/mbm (No. 127), 10 atoms in the conventional cell
Cell: a = 7.488 Å, c = 3.791 Å
Pr ×4 at 0.6771 0.1771 0.5000; neighbours 6 Ni at 2.86–2.95 Å, 4 In at 3.35 Å, 7 Pr at 3.75–3.90 Å
In ×2 at 0.5000 0.5000 0.0000; neighbours 4 Ni at 2.98 Å, 8 Pr at 3.35 Å
Ni ×4 at 0.1202 0.6202 0.0000; neighbours 1 Ni at 2.55 Å, 6 Pr at 2.86–2.95 Å, 2 In at 2.98 Å
Volume 106.3 Å³ per formula unit, formation energy -0.509 eV/atom
Same arrangement of atoms: Np2Ni2In, MgPr2Ni2, Tb2Au2Sn, Nd2Rh2In

AgCrTiS4
Space group C2 (No. 5), 28 atoms in the conventional cell
Cell: a = 12.456 Å, b = 7.193 Å, c = 7.283 Å, β = 125.65 °
Ti ×4 at 0.2495 0.2539 0.4781; neighbours 6 S at 2.36–2.55 Å
Cr ×2 at 0.0000 0.5016 0.5000; neighbours 6 S at 2.41 Å
Cr ×2 at 0.0000 0.4968 0.0000; neighbours 6 S at 2.41 Å
Ag ×4 at 0.3783 0.4983 0.1267; neighbours 4 S at 2.43 Å
S ×4 at 0.7387 0.0058 0.2613; neighbours 2 Ti at 2.36–2.55 Å, 1 Cr at 2.42 Å, 1 Ag at 2.44 Å
S ×4 at 0.2613 0.9953 0.2855; neighbours 2 Ti at 2.39–2.50 Å, 1 Cr at 2.42 Å, 1 Ag at 2.44 Å
S ×4 at 0.9873 0.7185 0.7394; neighbours 2 Cr at 2.41 Å, 1 Ti at 2.43 Å, 1 Ag at 2.43 Å
S ×4 at 0.9879 0.2794 0.7361; neighbours 2 Cr at 2.41 Å, 1 Ti at 2.42 Å, 1 Ag at 2.43 Å
Volume 132.5 Å³ per formula unit, formation energy -0.971 eV/atom

SiAs
Space group C2/m (No. 12), 24 atoms in the conventional cell
Cell: a = 15.887 Å, b = 3.659 Å, c = 9.503 Å, β = 105.80 °
Si ×4 at 0.6311 0.5000 0.9162; neighbours 1 Si at 2.33 Å, 3 As at 2.37 Å
Si ×4 at 0.7388 0.5000 0.7922; neighbours 1 Si at 2.33 Å, 3 As at 2.37 Å
Si ×4 at 0.5669 0.0000 0.5898; neighbours 1 Si at 2.33 Å, 3 As at 2.39–2.40 Å
As ×4 at 0.6528 0.5000 0.5454; neighbours 3 Si at 2.37–2.39 Å
As ×4 at 0.6624 0.5000 0.1747; neighbours 3 Si at 2.37 Å
As ×4 at 0.5364 0.0000 0.8240; neighbours 3 Si at 2.38–2.40 Å
Volume 44.3 Å³ per formula unit, formation energy -0.100 eV/atom

Ba2P7I
Space group P2_1/m (No. 11), 20 atoms in the conventional cell
Cell: a = 6.327 Å, b = 6.867 Å, c = 11.983 Å, β = 95.97 °
Ba ×2 at 0.1974 0.7500 0.0490; neighbours 7 P at 3.35–3.45 Å, 4 I at 3.47–3.63 Å
Ba ×2 at 0.4261 0.7500 0.6392; neighbours 10 P at 3.30–3.87 Å, 1 I at 3.45 Å
P ×2 at 0.0020 0.7500 0.4489; neighbours 3 P at 2.15–2.23 Å, 1 Ba at 3.34 Å
P ×2 at 0.6616 0.7500 0.2241; neighbours 3 P at 2.18 Å, 3 Ba at 3.43–3.87 Å
P ×2 at 0.6629 0.7500 0.4064; neighbours 2 P at 2.15–2.18 Å, 3 Ba at 3.30–3.51 Å
P ×4 at 0.8675 0.5034 0.1988; neighbours 2 P at 2.15–2.18 Å, 3 Ba at 3.32–3.43 Å
P ×4 at 0.1370 0.5795 0.3147; neighbours 3 P at 2.15–2.34 Å, 2 Ba at 3.45–3.57 Å
I ×2 at 0.6561 0.7500 0.9136; neighbours 5 Ba at 3.45–3.63 Å
Volume 258.9 Å³ per formula unit, formation energy -0.858 eV/atom

SrMg3
Space group Pm-3m (No. 221), 4 atoms in the conventional cell
Cell: a = 4.930 Å
Sr ×1 at 0.5000 0.5000 0.5000; neighbours 12 Mg at 3.49 Å
Mg ×3 at 0.0000 0.0000 0.5000; neighbours 4 Sr at 3.49 Å, 8 Mg at 3.49 Å
Volume 119.8 Å³ per formula unit, formation energy 0.026 eV/atom
Same arrangement of atoms: PtAg3, Ni3Ga, Ho3Er, Ni3Ge

La9Ga5Se21
Space group R3 (No. 146), 210 atoms in the conventional cell
Cell: a = 18.217 Å, c = 19.011 Å
La ×9 at 0.1341 0.6364 0.7489; neighbours 8 Se at 2.98–3.57 Å
La ×9 at 0.4672 0.3074 0.0771; neighbours 8 Se at 2.96–3.34 Å
La ×9 at 0.4653 0.3126 0.7602; neighbours 9 Se at 2.96–4.04 Å
La ×9 at 0.8643 0.3591 0.9192; neighbours 8 Se at 2.97–3.68 Å
La ×9 at 0.8664 0.3595 0.5747; neighbours 8 Se at 2.98–3.33 Å
La ×9 at 0.2049 0.0279 0.9253; neighbours 8 Se at 2.97–3.91 Å
Ga ×9 at 0.3325 0.3374 0.9457; neighbours 4 Se at 2.36–2.42 Å
Ga ×9 at 0.3352 0.0056 0.7790; neighbours 4 Se at 2.36–2.41 Å
Ga ×3 at 0.6667 0.3333 0.4923; neighbours 6 Se at 2.55–2.77 Å
Ga ×3 at 0.6667 0.3333 0.2218; neighbours 3 Se at 2.33 Å
Ga ×3 at 0.6667 0.3333 0.7174; neighbours 3 Se at 2.33 Å
Ga ×3 at 0.6667 0.3333 0.9933; neighbours 6 Se at 2.56–2.75 Å
Se ×9 at 0.5343 0.3166 0.9121; neighbours 1 Ga at 2.75 Å, 4 La at 2.99–3.34 Å
Se ×9 at 0.5405 0.3182 0.5623; neighbours 1 Ga at 2.55 Å, 4 La at 2.99–3.99 Å
Se ×9 at 0.8652 0.9826 0.9032; neighbours 1 Ga at 2.33 Å, 4 La at 3.10–3.57 Å
Se ×9 at 0.7926 0.3485 0.0653; neighbours 1 Ga at 2.56 Å, 4 La at 2.99–3.91 Å
Se ×9 at 0.7992 0.3460 0.7344; neighbours 1 Ga at 2.33 Å, 4 La at 3.10–3.68 Å
Se ×9 at 0.4678 0.6863 0.7434; neighbours 1 Ga at 2.77 Å, 4 La at 2.98–3.33 Å
Se ×9 at 0.4599 0.4499 0.9953; neighbours 1 Ga at 2.39 Å, 3 La at 2.98–3.26 Å
Se ×9 at 0.4677 0.4468 0.6597; neighbours 1 Ga at 2.40 Å, 3 La at 3.01–3.21 Å
Se ×9 at 0.7947 0.1063 0.9937; neighbours 1 Ga at 2.42 Å, 3 La at 2.96–3.10 Å
Se ×9 at 0.2038 0.8957 0.8261; neighbours 1 Ga at 2.40 Å, 3 La at 2.98–3.23 Å
Se ×9 at 0.8668 0.2179 0.8304; neighbours 1 Ga at 2.40 Å, 3 La at 2.99–3.16 Å
Se ×9 at 0.5394 0.5507 0.8252; neighbours 1 Ga at 2.41 Å, 4 La at 2.97–4.04 Å
Se ×9 at 0.3280 0.3345 0.8214; neighbours 1 Ga at 2.36 Å, 3 La at 2.96–3.04 Å
Se ×9 at 0.3369 0.9974 0.9880; neighbours 1 Ga at 2.36 Å, 3 La at 2.97–3.04 Å
Volume 910.6 Å³ per formula unit, formation energy -1.754 eV/atom
Same arrangement of atoms: Nd9Ga5S21, Pr9Ga5Se21, Nd9Ga5Se21

CaLaFe2O6
Space group Pmn2_1 (No. 31), 20 atoms in the conventional cell
Cell: a = 7.650 Å, b = 5.432 Å, c = 5.416 Å
Ca ×2 at 0.5000 0.7138 0.4927; neighbours 10 O at 2.38–3.06 Å
La ×2 at 0.5000 0.2254 0.0046; neighbours 12 O at 2.42–3.11 Å
Fe ×4 at 0.2506 0.7503 0.0002; neighbours 6 O at 1.94–1.96 Å
O ×2 at 0.0000 0.2404 0.4295; neighbours 2 Fe at 1.95 Å, 2 Ca at 2.38–3.06 Å, 2 La at 2.56–2.93 Å
O ×4 at 0.7872 0.0342 0.7839; neighbours 2 Fe at 1.95 Å, 1 Ca at 2.41 Å, 2 La at 2.63–2.71 Å
O ×2 at 0.0000 0.7370 0.0595; neighbours 2 Fe at 1.95 Å, 2 La at 2.42–3.01 Å, 2 Ca at 2.48–3.01 Å
O ×4 at 0.2186 0.5285 0.7228; neighbours 2 Fe at 1.94 Å, 2 La at 2.45–3.11 Å, 2 Ca at 2.58–2.68 Å
Volume 112.5 Å³ per formula unit, formation energy -2.539 eV/atom

MgAg2Al
Space group Fm-3m (No. 225), 16 atoms in the conventional cell
Cell: a = 6.435 Å
Mg ×4 at 0.0000 0.0000 0.0000; neighbours 8 Ag at 2.79 Å, 6 Al at 3.22 Å
Al ×4 at 0.5000 0.0000 0.0000; neighbours 8 Ag at 2.79 Å, 6 Mg at 3.22 Å
Ag ×8 at 0.7500 0.2500 0.2500; neighbours 4 Mg at 2.79 Å, 4 Al at 2.79 Å, 6 Ag at 3.22 Å
Volume 66.6 Å³ per formula unit, formation energy -0.153 eV/atom
Same arrangement of atoms: MnNi2Ge, Sc2CoPt, VWTc2, ScCuHg2